Relaxed crystal structure (computed, from a machine-learned potential, ±1.2 kcal/mol per atom)

Ga3Sn
Space group Pm-3m (No. 221), 4 atoms in the conventional cell
Cell: a = 4.339 Å
Ga ×3 at 0.5000 0.0000 0.0000; neighbours 4 Sn at 3.07 Å
Sn ×1 at 0.5000 0.5000 0.5000; neighbours 12 Ga at 3.07 Å
Volume 81.7 Å³ per formula unit, formation energy 7 kcal/mol
Same arrangement of atoms: La3Cl